## Crystal structures (computed, machine-learned potential, ±0.03 eV per atom)

Cr3S4
Space group C2/m (No. 12), 14 atoms in the conventional cell
Cell: a = 12.641 Å, b = 3.435 Å, c = 5.959 Å, β = 117.04 °
Cr ×2 at 0.0000 0.0000 0.0000; neighbours 6 S at 2.43–2.47 Å
Cr ×4 at 0.7596 0.5000 0.2770; neighbours 6 S at 2.35–2.46 Å
S ×4 at 0.8758 0.0000 0.5463; neighbours 4 Cr at 2.35–2.43 Å
S ×4 at 0.8640 0.5000 0.0220; neighbours 5 Cr at 2.42–2.47 Å
Volume 115.2 Å³ per formula unit, formation energy -6.26 eV per formula unit

CrS2
Space group R-3m (No. 166), 9 atoms in the conventional cell
Cell: a = 3.188 Å, c = 19.148 Å
Cr ×3 at 0.0000 0.0000 0.0000; neighbours 6 S at 2.33 Å
S ×6 at 0.3333 0.6667 0.2586; neighbours 3 Cr at 2.33 Å
Volume 56.2 Å³ per formula unit, formation energy -1.78 eV per formula unit
Same arrangement of atoms: VS2, FeS2

CrS2
Space group F-43m (No. 216), 48 atoms in the conventional cell
Cell: a = 9.399 Å
Cr ×16 at 0.6321 0.1321 0.1321; neighbours 6 S at 2.32–2.37 Å
S ×16 at 0.6217 0.6217 0.8783; neighbours 3 Cr at 2.32 Å
S ×16 at 0.8805 0.1195 0.6195; neighbours 3 Cr at 2.37 Å
Volume 51.9 Å³ per formula unit, formation energy -1.83 eV per formula unit
Same arrangement of atoms: CrSe2, PrI2, MoS2

Cr19S30
Space group P-1 (No. 2), 49 atoms in the conventional cell
Cell: a = 8.756 Å, b = 10.275 Å, c = 10.579 Å, α = 80.68 °, β = 71.81 °, γ = 67.04 °
Cr ×2 at 0.7955 0.1034 0.7991; neighbours 6 S at 2.35–2.42 Å
Cr ×1 at 0.0000 0.5000 0.0000; neighbours 6 S at 2.38 Å
Cr ×2 at 0.5986 0.7004 0.6047; neighbours 6 S at 2.35–2.42 Å
Cr ×2 at 0.0193 0.8241 0.9861; neighbours 6 S at 2.32–2.47 Å
Cr ×2 at 0.2221 0.2304 0.1913; neighbours 6 S at 2.34–2.45 Å
Cr ×2 at 0.4164 0.6324 0.3856; neighbours 6 S at 2.34–2.46 Å
Cr ×2 at 0.7915 0.4350 0.8063; neighbours 6 S at 2.34–2.42 Å
Cr ×2 at 0.6143 0.0303 0.5893; neighbours 6 S at 2.36–2.42 Å
Cr ×2 at 0.2951 0.1020 0.8017; neighbours 6 S at 2.37 Å
Cr ×2 at 0.1003 0.6969 0.6000; neighbours 6 S at 2.37–2.40 Å
S ×2 at 0.2104 0.2672 0.9664; neighbours 4 Cr at 2.37–2.42 Å
S ×2 at 0.0066 0.8659 0.7636; neighbours 4 Cr at 2.35–2.45 Å
S ×2 at 0.8041 0.4662 0.5720; neighbours 4 Cr at 2.38–2.42 Å
S ×2 at 0.6106 0.0656 0.3639; neighbours 4 Cr at 2.36–2.42 Å
S ×2 at 0.4147 0.6685 0.1621; neighbours 3 Cr at 2.34 Å
S ×2 at 0.0088 0.2007 0.7778; neighbours 4 Cr at 2.38–2.41 Å
S ×2 at 0.8168 0.7951 0.5712; neighbours 4 Cr at 2.37–2.41 Å
S ×2 at 0.6170 0.3967 0.3726; neighbours 4 Cr at 2.37–2.46 Å
S ×2 at 0.4195 0.9944 0.1739; neighbours 4 Cr at 2.36–2.41 Å
S ×2 at 0.2197 0.5942 0.9671; neighbours 3 Cr at 2.32–2.38 Å
S ×2 at 0.2110 0.9412 0.9708; neighbours 4 Cr at 2.37–2.47 Å
S ×2 at 0.0047 0.5406 0.7709; neighbours 4 Cr at 2.38–2.41 Å
S ×2 at 0.8138 0.1404 0.5680; neighbours 4 Cr at 2.37–2.42 Å
S ×2 at 0.6141 0.7416 0.3703; neighbours 4 Cr at 2.36–2.42 Å
S ×2 at 0.4218 0.3375 0.1665; neighbours 3 Cr at 2.34 Å
Volume 831.8 Å³ per formula unit, formation energy -41.91 eV per formula unit